Relaxed crystal structures (calculated, from a machine-learned potential, ±0.05 eV/atom)

### CaNi4EuO12
Space group P4/mmm (No. 123), 18 atoms in the conventional cell
Cell: a = 5.235 Å, c = 7.474 Å
Ca ×1 at 0.0000 0.0000 0.0000
Eu ×1 at 0.5000 0.5000 0.5000
Ni ×4 at 0.5000 0.0000 0.7556
O ×8 at 0.7438 0.7438 0.7336
O ×2 at 0.5000 0.0000 0.5000
O ×2 at 0.5000 0.0000 0.0000
Volume 204.8 Å³ per formula unit, formation energy -0.920 eV/atom
Same arrangement of atoms: NaNdFe4O12, KNi4LaO12, BaSrFe4O12, NaYFe4O12

### Ca2EuNi6Zn9
Space group P6/mmm (No. 191), 18 atoms in the conventional cell
Cell: a = 9.017 Å, c = 4.067 Å
Ca ×2 at 0.6667 0.3333 0.5000
Eu ×1 at 0.0000 0.0000 0.0000
Zn ×6 at 0.0000 0.2942 0.5000
Zn ×3 at 0.5000 0.5000 0.0000
Ni ×6 at 0.1839 0.3679 0.0000
Volume 286.4 Å³ per formula unit, formation energy -0.296 eV/atom

### CaEu2O3
Space group Cmcm (No. 63), 24 atoms in the conventional cell
Cell: a = 10.370 Å, b = 5.972 Å, c = 6.001 Å
Ca ×4 at 0.0000 0.3366 0.7500
Eu ×8 at 0.8337 0.1669 0.2500
O ×8 at 0.6579 0.0000 0.0000
O ×4 at 0.5000 0.5000 0.0000
Volume 92.9 Å³ per formula unit, formation energy -3.043 eV/atom

### CaEuO2
Space group R-3m (No. 166), 12 atoms in the conventional cell
Cell: a = 3.496 Å, c = 17.211 Å
Ca ×3 at 0.3333 0.6667 0.6667
Eu ×3 at 0.0000 0.0000 0.5000
O ×6 at 0.6667 0.3333 0.5878
Volume 60.7 Å³ per formula unit, formation energy -3.157 eV/atom
Same arrangement of atoms: NaTmO2, MgZnO2, CeUN2, Cu2BrCl